Crystal structure (computed, ±5 kJ/mol per atom)

TbBi3
Space group I4/mmm (No. 139), 8 atoms in the conventional cell
Cell: a = 4.584 Å, c = 10.966 Å
Tb ×2 at 0.5000 0.5000 0.5000; neighbours 12 Bi at 3.24–3.57 Å, 4 Tb at 4.58 Å
Bi ×4 at 0.5000 0.0000 0.7500; neighbours 8 Bi at 3.24–3.57 Å, 4 Tb at 3.57 Å
Bi ×2 at 0.0000 0.0000 0.5000; neighbours 4 Tb at 3.24 Å, 8 Bi at 3.57 Å
Volume 115.2 Å³ per formula unit, formation energy -185 kJ/mol